## Relaxed crystal structures (computed, machine-learned potential, ±5 kJ/mol per atom)

### KCaHfSbO6
Space group F-43m (No. 216), 40 atoms in the conventional cell
Cell: a = 8.007 Å
K ×4 at 0.7500 0.7500 0.7500; neighbours 12 O at 2.83 Å
Ca ×4 at 0.2500 0.2500 0.2500; neighbours 12 O at 2.83 Å
Hf ×4 at 0.0000 0.0000 0.0000; neighbours 6 O at 2.05 Å
Sb ×4 at 0.0000 0.5000 0.0000; neighbours 6 O at 1.95 Å
O ×24 at 0.7559 0.5000 0.0000; neighbours 1 Sb at 1.95 Å, 1 Hf at 2.05 Å, 2 Ca at 2.83 Å, 2 K at 2.83 Å
Volume 128.3 Å³ per formula unit, formation energy -2670 kJ/mol

---

### CaMg14Hf
Space group P-6m2 (No. 187), 16 atoms in the conventional cell
Cell: a = 6.505 Å, c = 10.272 Å
Ca ×1 at 0.0000 0.0000 0.0000; neighbours 12 Mg at 3.25 Å
Hf ×1 at 0.0000 0.0000 0.5000; neighbours 12 Mg at 3.09–3.25 Å
Mg ×3 at 0.0083 0.5041 0.0000; neighbours 10 Mg at 3.17–3.33 Å, 2 Ca at 3.25 Å
Mg ×3 at 0.0003 0.5001 0.5000; neighbours 10 Mg at 3.10–3.26 Å, 2 Hf at 3.25 Å
Mg ×6 at 0.1661 0.8339 0.2604; neighbours 1 Hf at 3.09 Å, 10 Mg at 3.10–3.26 Å, 1 Ca at 3.26 Å
Mg ×2 at 0.6667 0.3333 0.2467; neighbours 12 Mg at 3.18–3.26 Å
Volume 376.4 Å³ per formula unit, formation energy 87 kJ/mol

## Relaxed crystal structure

### CaMg6Hf
Space group P4/mmm (No. 123), 8 atoms in the conventional cell
Cell: a = 6.425 Å, c = 4.628 Å
Ca ×1 at 0.5000 0.5000 0.5000; neighbours 12 Mg at 3.21–3.34 Å
Hf ×1 at 0.0000 0.0000 0.5000; neighbours 12 Mg at 3.15–3.21 Å
Mg ×2 at 0.5000 0.0000 0.5000; neighbours 2 Ca at 3.21 Å, 2 Hf at 3.21 Å, 8 Mg at 3.25 Å
Mg ×4 at 0.2352 0.7648 0.0000; neighbours 8 Mg at 3.02–3.40 Å, 2 Hf at 3.15 Å, 2 Ca at 3.34 Å
Volume 191.1 Å³ per formula unit, formation energy 51 kJ/mol